# Crystal structures (calculated, ±3 kJ/mol per atom)

### V3O8
Space group Pnma (No. 62), 44 atoms in the conventional cell
Cell: a = 16.671 Å, b = 3.620 Å, c = 9.300 Å
V ×4 at 0.5451 0.2500 0.1293
V ×4 at 0.3433 0.2500 0.0461
V ×4 at 0.9480 0.2500 0.0921
O ×4 at 0.4565 0.2500 0.9252
O ×4 at 0.5969 0.2500 0.2722
O ×4 at 0.6237 0.2500 0.9753
O ×4 at 0.4430 0.2500 0.2128
O ×4 at 0.2789 0.2500 0.1856
O ×4 at 0.2701 0.2500 0.9298
O ×4 at 0.0190 0.2500 0.9233
O ×4 at 0.8588 0.2500 0.0389
Volume 140.3 Å³ per formula unit, formation energy -2197 kJ/mol

### V2O5
Space group P1 (No. 1), 105 atoms in the conventional cell
Cell: a = 11.161 Å, b = 12.041 Å, c = 12.220 Å, α = 86.04 °, β = 87.39 °, γ = 89.99 °
V: neighbours 4 to 6 O at 1.57–2.70 Å, 0 to 1 V at 2.64–2.76 Å
O: neighbours 1 to 3 V at 1.57–2.70 Å, 0 to 1 O at 1.43–1.50 Å
Volume 109.1 Å³ per formula unit, formation energy -1453 kJ/mol

### VO2
Space group P-1 (No. 2), 18 atoms in the conventional cell
Cell: a = 4.913 Å, b = 4.920 Å, c = 8.976 Å, α = 92.05 °, β = 92.09 °, γ = 112.05 °
V ×1 at 0.0000 0.5000 0.0000
V ×1 at 0.5000 0.0000 0.5000
V ×2 at 0.4571 0.5791 0.2662
V ×2 at 0.0764 0.9369 0.2344
O ×2 at 0.6799 0.2132 0.8784
O ×2 at 0.2052 0.7083 0.3920
O ×2 at 0.9259 0.7719 0.8629
O ×2 at 0.4186 0.2514 0.3533
O ×2 at 0.2283 0.4066 0.8640
O ×2 at 0.7504 0.8897 0.3636
Volume 33.4 Å³ per formula unit, formation energy -698 kJ/mol

### V7O13
Space group P1 (No. 1), 40 atoms in the conventional cell
Cell: a = 5.456 Å, b = 6.945 Å, c = 11.166 Å, α = 83.52 °, β = 89.57 °, γ = 72.01 °
V ×1 at 0.4125 0.7490 0.3621
V ×1 at 0.6030 0.2264 0.6343
V ×1 at 0.2067 0.4975 0.7918
V ×1 at 0.7845 0.5142 0.2031
V ×1 at 0.7853 0.7179 0.9487
V ×1 at 0.2148 0.2829 0.0481
V ×1 at 0.2005 0.7863 0.0594
V ×1 at 0.7941 0.2179 0.9395
V ×1 at 0.2111 0.9829 0.7935
V ×1 at 0.8056 0.0130 0.2175
V ×1 at 0.3689 0.2675 0.3380
V ×1 at 0.6216 0.7294 0.6459
V ×1 at 0.0097 0.0036 0.5068
V ×1 at 0.0024 0.5031 0.5033
O ×1 at 0.8686 0.7664 0.1227
O ×1 at 0.1266 0.2437 0.8798
O ×1 at 0.4114 0.6912 0.1782
O ×1 at 0.5831 0.3058 0.8214
O ×1 at 0.0500 0.0710 0.0927
O ×1 at 0.9452 0.9321 0.9091
O ×1 at 0.1556 0.3613 0.2072
O ×1 at 0.8553 0.6357 0.7929
O ×1 at 0.8923 0.7731 0.5517
O ×1 at 0.1123 0.2353 0.4474
O ×1 at 0.6730 0.2847 0.2517
O ×1 at 0.3245 0.7017 0.7478
O ×1 at 0.7998 0.4472 0.0267
O ×1 at 0.1915 0.5565 0.9729
O ×1 at 0.9634 0.0790 0.6688
O ×1 at 0.0298 0.9262 0.3327
O ×1 at 0.2442 0.3944 0.6440
O ×1 at 0.7594 0.5969 0.3619
O ×1 at 0.5004 0.9918 0.2944
O ×1 at 0.5073 0.9954 0.7035
O ×1 at 0.5392 0.1629 0.0549
O ×1 at 0.4554 0.8377 0.9432
O ×1 at 0.7043 0.4747 0.6073
O ×1 at 0.2893 0.5346 0.3961
O ×1 at 0.3717 0.8342 0.5119
O ×1 at 0.6258 0.1749 0.4872
Volume 199.8 Å³ per formula unit, formation energy -4849 kJ/mol

### VO2
Space group P-1 (No. 2), 15 atoms in the conventional cell
Cell: a = 5.152 Å, b = 5.364 Å, c = 7.172 Å, α = 80.95 °, β = 70.07 °, γ = 62.36 °
V ×2 at 0.7909 0.4927 0.8796
V ×2 at 0.5907 0.9811 0.2734
V ×1 at 0.0000 0.0000 0.5000
O ×2 at 0.1853 0.1843 0.2778
O ×2 at 0.6253 0.2823 0.0920
O ×2 at 0.2280 0.2971 0.8929
O ×2 at 0.6033 0.1782 0.4824
O ×2 at 0.9408 0.2578 0.6910
Volume 33.0 Å³ per formula unit, formation energy -704 kJ/mol

### VO2
Space group Pmn2_1 (No. 31), 6 atoms in the conventional cell
Cell: a = 2.960 Å, b = 4.455 Å, c = 4.455 Å
V ×2 at 0.0000 0.7478 0.9773
O ×2 at 0.0000 0.4508 0.7127
O ×2 at 0.0000 0.0437 0.3100
Volume 29.4 Å³ per formula unit, formation energy -717 kJ/mol

### V5O12
Space group P2_1/c (No. 14), 68 atoms in the conventional cell
Cell: a = 8.948 Å, b = 8.954 Å, c = 15.322 Å, β = 124.99 °
V ×4 at 0.3906 0.9809 0.1318
V ×4 at 0.8708 0.0299 0.6277
V ×4 at 0.5257 0.7498 0.5049
V ×4 at 0.2385 0.6243 0.1376
V ×4 at 0.9600 0.8806 0.8596
O ×4 at 0.6699 0.1620 0.5846
O ×4 at 0.2267 0.0944 0.1321
O ×4 at 0.4882 0.3268 0.4000
O ×4 at 0.9346 0.4059 0.8511
O ×4 at 0.5595 0.6067 0.4333
O ×4 at 0.2984 0.8068 0.1623
O ×4 at 0.1868 0.5709 0.0199
O ×4 at 0.9264 0.9991 0.7528
O ×4 at 0.9672 0.7024 0.8308
O ×4 at 0.7043 0.8673 0.5603
O ×4 at 0.4314 0.5053 0.2400
O ×4 at 0.1526 0.9261 0.9697
Volume 251.4 Å³ per formula unit, formation energy -3742 kJ/mol

### V3O5
Space group P2/c (No. 13), 32 atoms in the conventional cell
Cell: a = 6.947 Å, b = 5.053 Å, c = 9.811 Å, β = 109.31 °
V ×4 at 0.6584 0.2460 0.3785
V ×4 at 0.1593 0.2532 0.3826
V ×4 at 0.7493 0.7523 0.2478
O ×4 at 0.2766 0.0909 0.9374
O ×4 at 0.7867 0.3962 0.9486
O ×4 at 0.6146 0.5957 0.6701
O ×4 at 0.8895 0.9043 0.8304
O ×2 at 0.0000 0.4532 0.7500
O ×2 at 0.5000 0.0630 0.7500
Volume 81.2 Å³ per formula unit, formation energy -1970 kJ/mol


# Crystal structure (±0.03 eV/atom)

V2O5
Space group P1 (No. 1), 105 atoms in the conventional cell
Cell: a = 11.307 Å, b = 11.527 Å, c = 12.242 Å, α = 88.24 °, β = 82.17 °, γ = 82.85 °
V: neighbours 4 to 6 O at 1.57–2.54 Å
O: neighbours 1 to 3 V at 1.57–2.54 Å, 0 to 1 O at 1.36 Å
Volume 104.6 Å³ per formula unit, formation energy -2.196 eV/atom